## TiSe polymorphs (calculated, ±0.3 kcal/mol)

1) P6_3/mmc, 35.2 Å³ per formula unit, relative energy 11.3 kcal/mol
   Ti: 6 Se at 2.63 Å
   Se: 6 Ti at 2.63 Å
2) P4/nmm, 45.1 Å³ per formula unit, relative energy 18.5 kcal/mol
   Ti: 4 Se at 2.53 Å
   Se: 4 Ti at 2.53 Å
3) Pnma, 34.6 Å³ per formula unit, relative energy 0.0 kcal/mol
   Ti: 6 Se at 2.54–2.74 Å
   Se: 6 Ti at 2.54–2.74 Å
4) R-3m, 35.3 Å³ per formula unit, relative energy 7.2 kcal/mol
   Ti: 6 Se at 2.61 Å
   Ti: 6 Se at 2.61 Å
   Ti: 6 Se at 2.61 Å
   Se: 6 Ti at 2.61 Å
   Se: 6 Ti at 2.61 Å

* * *

## TiSi polymorphs (±1.3 kJ/mol)

A) Cmmm, 29.0 Å³ per formula unit, relative energy 47.8 kJ/mol; a = 3.631 Å, b = 4.225 Å, c = 3.778 Å
   Ti (0.000, 0.000, 0.000): 8 Si at 2.62–2.83 Å, 8 Ti at 2.79–3.78 Å
   Si (0.500, 0.000, 0.500): 8 Ti at 2.62–2.83 Å
B) Pnma, 29.4 Å³ per formula unit, relative energy 0.0 kJ/mol; a = 6.513 Å, b = 3.620 Å, c = 4.993 Å
   Ti (0.175, 0.250, 0.872): 7 Si at 2.55–2.76 Å, 10 Ti at 3.18–3.62 Å
   Si (0.045, 0.250, 0.354): 2 Si at 2.39 Å, 7 Ti at 2.55–2.76 Å

* * *

## TiSi2 polymorphs (±1.9 kJ/mol)

A) Fddd, 41.9 Å³ per formula unit, relative energy 2.2 kJ/mol
   Ti: 10 Si at 2.54–2.77 Å, 4 Ti at 3.19 Å
   Si: 2 Si at 2.52 Å, 5 Ti at 2.54–2.77 Å
B) Immm, 42.0 Å³ per formula unit, relative energy 54.6 kJ/mol
   Ti: 10 Si at 2.66–2.76 Å, 4 Ti at 2.95–3.41 Å
   Si: 4 Si at 2.62 Å, 5 Ti at 2.66–2.76 Å
C) Cmcm, 42.5 Å³ per formula unit, relative energy 0.0 kJ/mol
   Ti: 10 Si at 2.58–2.82 Å, 6 Ti at 3.32–3.56 Å
   Si: 2 Si at 2.39 Å, 6 Ti at 2.58–2.82 Å
   Si: 4 Si at 2.50 Å, 4 Ti at 2.66 Å